## Crystal structures (computed, from a machine-learned potential, ±0.03 eV/atom)

### Li2MnF4
Space group Pna2_1 (No. 33), 56 atoms in the conventional cell
Cell: a = 9.723 Å, b = 7.280 Å, c = 8.642 Å
Li ×4; neighbours 4 F at 1.79–1.86 Å
Li ×4; neighbours 4 F at 1.79–1.90 Å
Li ×4; neighbours 4 F at 1.79–1.97 Å
Li ×4; neighbours 4 F at 1.77–1.91 Å
Mn ×4; neighbours 6 F at 2.05–2.28 Å
Mn ×4; neighbours 6 F at 2.03–2.24 Å
F ×4; neighbours 2 Li at 1.79 Å, 1 Mn at 2.03 Å
F ×4; neighbours 2 Li at 1.79 Å, 1 Mn at 2.05 Å
F ×4; neighbours 2 Li at 1.77 Å, 1 Mn at 2.06 Å
F ×4; neighbours 2 Li at 1.88 Å, 2 Mn at 2.14–2.22 Å
F ×4; neighbours 2 Li at 1.80–1.83 Å, 1 Mn at 2.03 Å
F ×4; neighbours 2 Li at 1.91–1.95 Å, 2 Mn at 2.20–2.28 Å
F ×4; neighbours 2 Li at 1.86 Å, 2 Mn at 2.08–2.28 Å
F ×4; neighbours 2 Li at 1.90–1.97 Å, 2 Mn at 2.16–2.24 Å
Volume 76.5 Å³ per formula unit, formation energy -3.049 eV/atom

---

### Hg3SO6
Space group P3_1 (No. 144), 30 atoms in the conventional cell
Cell: a = 7.013 Å, c = 9.997 Å
Hg ×3; neighbours 7 O at 2.09–2.77 Å
Hg ×3; neighbours 5 O at 2.06–2.66 Å
Hg ×3; neighbours 6 O at 2.12–2.66 Å
S ×3; neighbours 4 O at 1.47 Å
O ×3; neighbours 1 S at 1.48 Å, 2 Hg at 2.47–2.60 Å
O ×3; neighbours 1 S at 1.48 Å, 3 Hg at 2.45–2.74 Å
O ×3; neighbours 4 Hg at 2.06–2.66 Å
O ×3; neighbours 1 S at 1.48 Å, 3 Hg at 2.59–2.77 Å
O ×3; neighbours 4 Hg at 2.06–2.69 Å
O ×3; neighbours 1 S at 1.47 Å, 2 Hg at 2.61–2.66 Å
Volume 141.9 Å³ per formula unit, formation energy -0.977 eV/atom

---

## Crystal structures (±1.2 kcal/mol per atom)

CdBi3
Space group Pm-3m (No. 221), 4 atoms in the conventional cell
Cell: a = 4.878 Å
Cd ×1 at 0.0000 0.0000 0.0000
Bi ×3 at 0.0000 0.5000 0.5000
Volume 116.1 Å³ per formula unit, formation energy 13 kcal/mol
Same arrangement of atoms: NiIn3, PmDy3, Gd3Dy, Pd3Zn

K3SmN6
Space group Cm (No. 8), 20 atoms in the conventional cell
Cell: a = 13.162 Å, b = 4.705 Å, c = 6.325 Å, β = 100.23 °
K ×2 at 0.4618 0.0000 0.5070
K ×2 at 0.6880 0.5000 0.8070
K ×2 at 0.7038 0.0000 0.2788
Sm ×2 at 0.9409 0.0000 0.0061
N ×2 at 0.4713 0.0000 0.9321
N ×2 at 0.9102 0.5000 0.0688
N ×2 at 0.7798 0.0000 0.7276
N ×2 at 0.5720 0.5000 0.3467
N ×2 at 0.6181 0.5000 0.1901
N ×2 at 0.8545 0.0000 0.6357
Volume 192.7 Å³ per formula unit, formation energy -21 kcal/mol